Sr2CeLO6, L = Si, Ge and Sn, space group Fm-3m (No. 225) (computed, ±0.03 eV/atom)

| compound | a (Å) | energy of formation (eV/atom) |
| --- | --- | --- |
| Sr2CeSiO6 | 7.967 | -3.339 |
| Sr2CeGeO6 | 8.130 | -3.039 |
| Sr2CeSnO6 | 8.413 | -2.985 |

Crystal structures

BaSrTbCeO6
Space group F-43m (No. 216), 40 atoms in the conventional cell
Cell: a = 8.659 Å
Ba ×4 at 0.7500 0.7500 0.7500
Sr ×4 at 0.7500 0.7500 0.2500
Tb ×4 at 0.5000 0.0000 0.5000
Ce ×4 at 0.0000 0.0000 0.5000
O ×24 at 0.7541 0.5000 0.5000
Volume 162.3 Å³ per formula unit, formation energy -3.333 eV/atom
Same arrangement of atoms: BaCaMnSnO6, BaEuInNbO6, KEuYSbO6, KEuDyBiO6

BaSrCeTiO6
Space group P222 (No. 16), 40 atoms in the conventional cell
Cell: a = 8.269 Å, b = 8.290 Å, c = 8.297 Å
Ba ×1 at 0.5000 0.0000 0.0000
Ba ×1 at 0.0000 0.5000 0.5000
Ba ×1 at 0.5000 0.5000 0.0000
Ba ×1 at 0.0000 0.0000 0.0000
Sr ×1 at 0.0000 0.0000 0.5000
Sr ×1 at 0.0000 0.5000 0.0000
Sr ×1 at 0.5000 0.5000 0.5000
Sr ×1 at 0.5000 0.0000 0.5000
Ce ×4 at 0.2497 0.7496 0.7483
Ti ×4 at 0.7515 0.2500 0.2535
O ×4 at 0.7765 0.0145 0.2418
O ×4 at 0.7286 0.2609 0.0159
O ×4 at 0.5148 0.2225 0.2795
O ×4 at 0.7194 0.4848 0.2736
O ×4 at 0.7826 0.2314 0.4862
O ×4 at 0.9851 0.2834 0.2237
Volume 142.2 Å³ per formula unit, formation energy -3.441 eV/atom

BaSrCeTiO6
Space group P-1 (No. 2), 20 atoms in the conventional cell
Cell: a = 5.858 Å, b = 5.865 Å, c = 8.265 Å, α = 89.85 °, β = 89.71 °, γ = 89.62 °
Ba ×2 at 0.5084 0.5045 0.7504
Sr ×2 at 0.0148 0.0013 0.7493
Ce ×1 at 0.5000 0.0000 0.0000
Ce ×1 at 0.0000 0.5000 0.5000
Ti ×1 at 0.0000 0.5000 0.0000
Ti ×1 at 0.5000 0.0000 0.5000
O ×2 at 0.2139 0.2442 0.0401
O ×2 at 0.7147 0.2556 0.4894
O ×2 at 0.7482 0.2810 0.0125
O ×2 at 0.2380 0.2082 0.4612
O ×2 at 0.0227 0.4428 0.7650
O ×2 at 0.4610 0.0417 0.7348
Volume 142.0 Å³ per formula unit, formation energy -3.442 eV/atom

Polymorphs of SrMg6Ce (±5 kJ/mol)

1) Amm2, 222.8 Å³ per formula unit, energy above the lowest 0.0 kJ/mol
   Sr: 12 Mg at 3.43–3.50 Å, 6 Ce at 4.80–4.84 Å
   Ce: 12 Mg at 3.35–3.50 Å, 6 Sr at 4.80–4.84 Å
   Mg: 6 Mg at 3.19–3.26 Å, 2 Sr at 3.43 Å, 2 Ce at 3.49 Å
   Mg: 6 Mg at 3.19–3.26 Å, 2 Sr at 3.43 Å, 2 Ce at 3.50 Å
   Mg: 6 Mg at 3.26–3.39 Å, 2 Ce at 3.35 Å, 2 Sr at 3.48 Å
   Mg: 6 Mg at 3.25–3.41 Å, 2 Ce at 3.35 Å, 2 Sr at 3.49 Å
2) P4/mmm, 227.0 Å³ per formula unit, energy above the lowest 27.7 kJ/mol
   Sr: 12 Mg at 3.45–3.48 Å, 2 Sr at 4.76 Å, 4 Ce at 4.88 Å
   Ce: 12 Mg at 3.34–3.45 Å, 2 Ce at 4.76 Å, 4 Sr at 4.88 Å
   Mg: 8 Mg at 3.41 Å, 2 Sr at 3.45 Å, 2 Ce at 3.45 Å
   Mg: 6 Mg at 3.32–3.41 Å, 2 Ce at 3.34 Å, 2 Sr at 3.48 Å

Polymorphs of BaSrCeTiO6 (±6 kJ/mol)

a) P222, 142.2 Å³ per formula unit, energy above the lowest 0.8 kJ/mol; a = 8.269 Å, b = 8.290 Å, c = 8.297 Å
   Ba: 12 O at 2.73–3.27 Å
   Sr: 12 O at 2.58–3.29 Å
   Ce: 6 O at 2.20–2.23 Å
   Ti: 6 O at 1.95–1.98 Å
   O: 1 Ti at 1.95–1.98 Å, 1 Ce at 2.20–2.23 Å, 1 to 3 Ba at 2.73–3.27 Å, 1 to 3 Sr at 2.58–3.29 Å
b) P-1, 142.0 Å³ per formula unit, energy above the lowest 0.0 kJ/mol; a = 5.858 Å, b = 5.865 Å, c = 8.265 Å, α = 89.9 °, β = 89.7 °, γ = 89.6 °
   Ba: 12 O at 2.73–3.37 Å
   Sr: 12 O at 2.59–3.28 Å
   Ce: 6 O at 2.21–2.22 Å
   Ti: 6 O at 1.96–1.98 Å
   O: 1 Ti at 1.96–1.98 Å, 1 Ce at 2.21–2.22 Å, 2 Sr at 2.59–3.28 Å, 2 Ba at 2.73–3.37 Å
c) F-43m, 143.6 Å³ per formula unit, energy above the lowest 15.7 kJ/mol; a = 8.313 Å
   Ba: 12 O at 2.94 Å
   Sr: 12 O at 2.94 Å
   Ce: 6 O at 2.20 Å
   Ti: 6 O at 1.96 Å
   O: 1 Ti at 1.96 Å, 1 Ce at 2.20 Å, 2 Sr at 2.94 Å, 2 Ba at 2.94 Å